Relaxed crystal structure (computed, machine-learned potential, ±0.03 eV per atom)

Li5Mn6B6O18
Space group Cm (No. 8), 140 atoms in the conventional cell
Cell: a = 16.144 Å, b = 12.416 Å, c = 8.178 Å, β = 119.92 °
Li ×4 at 0.7680 0.2554 0.2977
Li ×2 at 0.4702 0.5000 0.9785
Li ×4 at 0.9723 0.2467 0.9823
Li ×2 at 0.7658 0.5000 0.2978
Li ×4 at 0.1344 0.2469 0.7226
Li ×2 at 0.1336 0.5000 0.7089
Li ×2 at 0.9724 0.5000 0.9751
Mn ×4 at 0.8065 0.3768 0.0017
Mn ×4 at 0.3036 0.3758 0.0175
Mn ×4 at 0.1184 0.1205 0.3791
Mn ×4 at 0.9503 0.1215 0.6375
Mn ×4 at 0.1263 0.3762 0.3533
Mn ×4 at 0.9491 0.3743 0.6261
B ×2 at 0.4621 0.5000 0.3397
B ×4 at 0.9614 0.2443 0.3366
B ×4 at 0.1239 0.1287 0.0164
B ×2 at 0.9586 0.5000 0.3245
B ×4 at 0.7922 0.2551 0.6636
B ×2 at 0.2942 0.5000 0.6753
B ×2 at 0.7935 0.5000 0.6562
B ×4 at 0.1196 0.3699 0.9896
O ×2 at 0.3680 0.5000 0.2173
O ×4 at 0.8653 0.2548 0.2198
O ×4 at 0.1787 0.3569 0.1788
O ×4 at 0.6785 0.3795 0.2126
O ×2 at 0.5037 0.5000 0.5290
O ×4 at 0.0026 0.2472 0.5285
O ×2 at 0.0160 0.5000 0.2427
O ×2 at 0.5269 0.5000 0.2636
O ×4 at 0.8453 0.2510 0.5764
O ×4 at 0.0208 0.2297 0.2579
O ×2 at 0.3561 0.5000 0.6092
O ×2 at 0.6936 0.5000 0.5360
O ×2 at 0.8604 0.5000 0.2123
O ×2 at 0.1957 0.5000 0.5538
O ×4 at 0.1921 0.2347 0.5521
O ×4 at 0.0254 0.1250 0.9290
O ×2 at 0.0002 0.5000 0.5176
O ×4 at 0.8310 0.2484 0.8548
O ×2 at 0.3283 0.5000 0.8666
O ×4 at 0.1564 0.3774 0.8688
O ×4 at 0.6676 0.3576 0.9124
O ×2 at 0.8481 0.5000 0.5730
O ×4 at 0.0213 0.3740 0.9151
O ×2 at 0.8309 0.5000 0.8461
Volume 355.2 Å³ per formula unit, formation energy -85.38 eV per formula unit

* * *

Relaxed crystal structures (±0.05 eV/atom)

### Cs2CoH12S2O14
Space group P2_1/c (No. 14), 62 atoms in the conventional cell
Cell: a = 6.319 Å, b = 12.725 Å, c = 9.243 Å, β = 107.24 °
Cs ×4 at 0.1445 0.1447 0.3695; neighbours 12 O at 3.02–4.03 Å
Co ×2 at 0.5000 0.5000 0.5000; neighbours 6 O at 2.07–2.11 Å
H ×4 at 0.1836 0.3993 0.2895; neighbours 1 O at 0.98 Å
H ×4 at 0.4144 0.3698 0.2632; neighbours 1 O at 0.98 Å
H ×4 at 0.5723 0.4044 0.7764; neighbours 1 O at 0.98 Å
H ×4 at 0.5170 0.3173 0.6518; neighbours 1 O at 0.98 Å
H ×4 at 0.1596 0.5590 0.5951; neighbours 1 O at 0.98 Å
H ×4 at 0.1866 0.6405 0.4782; neighbours 1 O at 0.98 Å
S ×4 at 0.7604 0.3558 0.1031; neighbours 4 O at 1.47 Å
O ×4 at 0.8908 0.2648 0.0800; neighbours 1 S at 1.47 Å, 2 Cs at 3.09 Å
O ×4 at 0.6999 0.4227 0.9672; neighbours 1 S at 1.47 Å, 3 Cs at 3.22–3.46 Å
O ×4 at 0.8984 0.4182 0.2321; neighbours 1 S at 1.48 Å, 2 Cs at 3.02–3.87 Å
O ×4 at 0.5590 0.3186 0.1382; neighbours 1 S at 1.48 Å, 1 Cs at 3.06 Å
O ×4 at 0.3412 0.3863 0.3398; neighbours 2 H at 0.98 Å, 1 Co at 2.10 Å, 1 Cs at 3.36 Å
O ×4 at 0.4894 0.3911 0.6704; neighbours 2 H at 0.98 Å, 1 Co at 2.11 Å, 2 Cs at 3.27–4.03 Å
O ×4 at 0.2010 0.5653 0.5017; neighbours 2 H at 0.98 Å, 1 Co at 2.07 Å, 1 Cs at 3.62 Å
Volume 354.9 Å³ per formula unit, formation energy −1.460 eV/atom

### Li2Fe3SnO8
Space group P2_1 (No. 4), 56 atoms in the conventional cell
Cell: a = 8.373 Å, b = 8.352 Å, c = 8.385 Å, β = 90.32 °
Li ×2 at 0.6254 0.8766 0.6286; neighbours 6 O at 2.03–2.16 Å
Li ×2 at 0.0019 0.7435 0.7526; neighbours 4 O at 1.89–2.03 Å
Li ×2 at 0.5031 0.2463 0.7560; neighbours 4 O at 1.90–2.07 Å
Li ×2 at 0.1271 0.1248 0.8772; neighbours 6 O at 2.08–2.11 Å
Fe ×2 at 0.3776 0.6242 0.6104; neighbours 6 O at 1.87–2.07 Å
Fe ×2 at 0.1345 0.3795 0.6178; neighbours 6 O at 1.76–2.01 Å
Fe ×2 at 0.8664 0.1157 0.6323; neighbours 6 O at 1.89–2.08 Å
Fe ×2 at 0.3666 0.8898 0.8754; neighbours 6 O at 1.88–2.12 Å
Fe ×2 at 0.6399 0.6254 0.8843; neighbours 6 O at 1.88–2.12 Å
Fe ×2 at 0.8753 0.3831 0.8930; neighbours 6 O at 1.88–2.19 Å
Sn ×2 at 0.7571 0.5039 0.5027; neighbours 4 O at 1.94–1.98 Å
Sn ×2 at 0.2546 0.5027 0.9925; neighbours 4 O at 1.95–1.97 Å
O ×2 at 0.6419 0.1243 0.6116; neighbours 2 Fe at 1.87–1.89 Å, 2 Li at 1.97–2.08 Å
O ×2 at 0.8806 0.8835 0.5960; neighbours 2 Fe at 1.80–1.97 Å, 2 Li at 2.03–2.16 Å
O ×2 at 0.1320 0.5984 0.6155; neighbours 3 Fe at 1.83–2.08 Å, 1 Li at 2.00 Å
O ×2 at 0.3440 0.3830 0.6248; neighbours 2 Fe at 1.76–2.04 Å, 2 Li at 2.07–2.14 Å
O ×2 at 0.1123 0.1475 0.6269; neighbours 2 Fe at 1.95–2.08 Å, 1 Sn at 1.96 Å, 1 Li at 2.11 Å
O ×2 at 0.8955 0.3634 0.6333; neighbours 1 Sn at 1.98 Å, 3 Fe at 2.01–2.19 Å
O ×2 at 0.6121 0.6267 0.6346; neighbours 1 Sn at 1.94 Å, 2 Fe at 1.97–2.11 Å, 1 Li at 2.09 Å
O ×2 at 0.3732 0.8649 0.6321; neighbours 1 Sn at 1.95 Å, 2 Fe at 2.02–2.05 Å, 1 Li at 2.11 Å
O ×2 at 0.8780 0.1320 0.8656; neighbours 1 Sn at 1.96 Å, 2 Fe at 1.96–2.11 Å, 1 Li at 2.09 Å
O ×2 at 0.1157 0.3736 0.8528; neighbours 1 Sn at 1.97 Å, 2 Fe at 1.98–2.04 Å, 1 Li at 2.09 Å
O ×2 at 0.3882 0.6374 0.8564; neighbours 1 Sn at 1.96 Å, 3 Fe at 2.07–2.12 Å
O ×2 at 0.6156 0.8657 0.8706; neighbours 1 Sn at 1.95 Å, 2 Fe at 2.02–2.10 Å, 1 Li at 2.03 Å
O ×2 at 0.8641 0.6121 0.8737; neighbours 2 Fe at 1.88–1.92 Å, 2 Li at 1.89–2.09 Å
O ×2 at 0.6373 0.3842 0.8851; neighbours 1 Li at 1.94 Å, 3 Fe at 1.99–2.01 Å
O ×2 at 0.3750 0.1140 0.8879; neighbours 2 Fe at 1.88–1.92 Å, 2 Li at 1.90–2.08 Å
O ×2 at 0.1360 0.8740 0.8834; neighbours 2 Fe at 1.88–1.94 Å, 2 Li at 1.91–2.10 Å
Volume 146.6 Å³ per formula unit, formation energy −1.752 eV/atom

### Tl2Ba2Zn2Ti3O10
Space group Pm (No. 6), 19 atoms in the conventional cell
Cell: a = 3.782 Å, b = 3.772 Å, c = 20.713 Å, β = 90.01 °
Ba ×1 at 0.2197 0.5000 0.3332; neighbours 5 O at 2.46–2.91 Å
Ba ×1 at 0.7194 0.0000 0.6658; neighbours 5 O at 2.46–2.91 Å
Ti ×1 at 0.2207 0.5000 0.8061; neighbours 5 O at 1.77–1.99 Å
Ti ×1 at 0.7211 0.0000 0.1930; neighbours 5 O at 1.77–1.99 Å
Ti ×1 at 0.7196 0.5000 0.9997; neighbours 4 O at 1.98 Å
Tl ×1 at 0.7130 0.0000 0.4426; neighbours 5 O at 2.20–2.87 Å
Tl ×1 at 0.2129 0.5000 0.5564; neighbours 5 O at 2.20–2.87 Å
Zn ×1 at 0.7205 0.0000 0.8763; neighbours 5 O at 1.94–2.09 Å
Zn ×1 at 0.2207 0.5000 0.1227; neighbours 5 O at 1.94–2.09 Å
O ×1 at 0.7206 0.5000 0.8364; neighbours 2 Ti at 1.99 Å, 2 Zn at 2.06 Å
O ×1 at 0.2217 0.5000 0.7205; neighbours 1 Ti at 1.77 Å, 4 Ba at 2.90 Å
O ×1 at 0.2204 0.0000 0.8340; neighbours 2 Ti at 1.97 Å, 2 Zn at 2.08 Å
O ×1 at 0.6424 0.0000 0.5481; neighbours 5 Tl at 2.20–2.87 Å, 1 Ba at 2.46 Å
O ×1 at 0.7196 0.0000 0.9700; neighbours 1 Zn at 1.94 Å, 2 Ti at 1.98 Å
O ×1 at 0.7208 0.5000 0.1619; neighbours 2 Ti at 1.99 Å, 2 Zn at 2.06 Å
O ×1 at 0.7221 0.0000 0.2786; neighbours 1 Ti at 1.77 Å, 4 Ba at 2.89 Å
O ×1 at 0.2210 0.0000 0.1657; neighbours 2 Ti at 1.97 Å, 2 Zn at 2.09 Å
O ×1 at 0.1421 0.5000 0.4510; neighbours 5 Tl at 2.20–2.87 Å, 1 Ba at 2.46 Å
O ×1 at 0.2197 0.5000 0.0291; neighbours 1 Zn at 1.94 Å, 2 Ti at 1.99 Å
Volume 295.5 Å³ per formula unit, formation energy −2.262 eV/atom

### WTeS
Space group P3m1 (No. 156), 12 atoms in the conventional cell
Cell: a = 3.320 Å, c = 35.639 Å
Te ×1 at 0.6667 0.3333 0.7149; neighbours 3 W at 2.69 Å
Te ×1 at 0.0000 0.0000 0.4073; neighbours 3 W at 2.69 Å
Te ×1 at 0.0000 0.0000 0.5131; neighbours 3 W at 2.69 Å
Te ×1 at 0.6667 0.3333 0.6091; neighbours 3 W at 2.69 Å
W ×1 at 0.6667 0.3333 0.1057; neighbours 6 S at 2.44 Å
W ×1 at 0.6667 0.3333 0.4602; neighbours 6 Te at 2.69 Å, 6 W at 3.32 Å
W ×1 at 0.0000 0.0000 0.2750; neighbours 6 S at 2.44 Å
W ×1 at 0.0000 0.0000 0.6621; neighbours 6 Te at 2.69 Å, 6 W at 3.32 Å
S ×1 at 0.6667 0.3333 0.3175; neighbours 3 W at 2.44 Å
S ×1 at 0.0000 0.0000 0.0632; neighbours 3 W at 2.44 Å
S ×1 at 0.0000 0.0000 0.1482; neighbours 3 W at 2.44 Å
S ×1 at 0.6667 0.3333 0.2325; neighbours 3 W at 2.44 Å
Volume 85.0 Å³ per formula unit, formation energy −0.408 eV/atom
Same arrangement of atoms: WTeSe

### LiCrN
Space group P2_1/m (No. 11), 12 atoms in the conventional cell
Cell: a = 5.074 Å, b = 2.961 Å, c = 6.977 Å, β = 95.36 °
Li ×2 at 0.1143 0.2500 0.5806; neighbours 2 N at 1.87 Å
Li ×2 at 0.4945 0.2500 0.1057; neighbours 4 N at 1.86–2.03 Å
Cr ×2 at 0.5939 0.2500 0.6262; neighbours 4 N at 2.00–2.02 Å, 2 Cr at 2.43 Å
Cr ×2 at 0.0028 0.2500 0.1431; neighbours 4 N at 1.97–2.32 Å, 2 Cr at 2.48 Å
N ×2 at 0.7555 0.2500 0.9028; neighbours 3 Li at 1.95–2.03 Å, 4 Cr at 1.97–2.02 Å
N ×2 at 0.6731 0.2500 0.3513; neighbours 3 Li at 1.86 Å, 4 Cr at 2.00–2.32 Å
Volume 26.1 Å³ per formula unit, formation energy −0.356 eV/atom

### CeCoAl
Space group Amm2 (No. 38), 24 atoms in the conventional cell
Cell: a = 8.356 Å, b = 5.436 Å, c = 9.332 Å
Ce ×4 at 0.7136 0.0000 0.6659; neighbours 5 Co at 2.86–3.25 Å, 7 Al at 3.13–3.25 Å, 8 Ce at 3.27–4.93 Å
Ce ×4 at 0.8310 0.0000 0.3300; neighbours 7 Ce at 2.82–4.93 Å, 7 Co at 3.01–3.15 Å, 5 Al at 3.10–3.22 Å
Al ×4 at 0.7610 0.0000 0.0040; neighbours 4 Co at 2.52–2.66 Å, 2 Al at 2.72 Å, 6 Ce at 3.10–3.22 Å
Al ×4 at 0.5000 0.2466 0.4131; neighbours 2 Co at 2.65–2.75 Å, 4 Al at 2.68–2.76 Å, 6 Ce at 3.17–3.25 Å
Co ×2 at 0.5000 0.0000 0.1678; neighbours 6 Al at 2.65–2.75 Å, 6 Ce at 3.15–3.25 Å
Co ×4 at 0.0000 0.7490 0.5841; neighbours 2 Al at 2.53 Å, 4 Co at 2.66–2.74 Å, 6 Ce at 2.86–3.08 Å
Co ×2 at 0.0000 0.0000 0.8385; neighbours 2 Al at 2.52 Å, 4 Co at 2.66–2.74 Å, 6 Ce at 2.88–3.06 Å
Volume 53.0 Å³ per formula unit, formation energy −0.400 eV/atom

### V3Rh
Space group Pm-3n (No. 223), 8 atoms in the conventional cell
Cell: a = 4.765 Å
V ×6 at 0.5000 0.2500 0.0000; neighbours 10 V at 2.38–2.92 Å, 4 Rh at 2.66 Å
Rh ×2 at 0.5000 0.5000 0.5000; neighbours 12 V at 2.66 Å
Volume 54.1 Å³ per formula unit, formation energy −0.340 eV/atom
Same arrangement of atoms: Cr3Ge, Ta3Sb, Cr3Si, Nb3Pt

### Li7FeP4O14F
Space group Cc (No. 9), 108 atoms in the conventional cell
Cell: a = 9.861 Å, b = 8.174 Å, c = 13.803 Å, β = 97.73 °
Li ×4 at 0.1898 0.7380 0.1903; neighbours 4 O at 2.01–2.07 Å
Li ×4 at 0.0735 0.2874 0.1664; neighbours 1 F at 1.84 Å, 3 O at 1.89–1.98 Å
Li ×4 at 0.0206 0.0773 0.5029; neighbours 5 O at 2.02–2.40 Å
Li ×4 at 0.9039 0.5970 0.1862; neighbours 1 F at 1.88 Å, 4 O at 1.90–2.21 Å
Li ×4 at 0.8314 0.2420 0.0076; neighbours 3 O at 1.89–2.02 Å
Li ×4 at 0.7447 0.7283 0.0286; neighbours 3 O at 1.96–2.04 Å, 1 F at 1.99 Å
Li ×4 at 0.6974 0.5863 0.2879; neighbours 1 F at 1.87 Å, 3 O at 2.04–2.20 Å
Fe ×4 at 0.2248 0.5023 0.3454; neighbours 6 O at 2.05–2.19 Å
P ×4 at 0.3996 0.4799 0.1642; neighbours 4 O at 1.50–1.63 Å
P ×4 at 0.0745 0.5551 0.0218; neighbours 4 O at 1.50–1.61 Å
P ×4 at 0.0191 0.8283 0.3465; neighbours 4 O at 1.51–1.63 Å
P ×4 at 0.9338 0.3151 0.3434; neighbours 4 O at 1.51–1.60 Å
O ×4 at 0.2654 0.5093 0.2038; neighbours 1 P at 1.52 Å, 1 Li at 2.01 Å, 1 Fe at 2.05 Å
O ×4 at 0.1383 0.7247 0.0404; neighbours 1 P at 1.53 Å, 3 Li at 2.02–2.07 Å
O ×4 at 0.1790 0.5553 0.4835; neighbours 1 P at 1.52 Å, 1 Li at 1.96 Å, 1 Fe at 2.06 Å
O ×4 at 0.0756 0.3052 0.3099; neighbours 1 P at 1.53 Å, 2 Li at 1.98–2.20 Å, 1 Fe at 2.19 Å
O ×4 at 0.0667 0.6782 0.2950; neighbours 1 P at 1.52 Å, 2 Li at 2.07–2.15 Å, 1 Fe at 2.17 Å
O ×4 at 0.0055 0.4800 0.1016; neighbours 1 P at 1.50 Å, 2 Li at 1.89 Å
O ×4 at 0.0143 0.9664 0.2605; neighbours 2 P at 1.63 Å, 1 Li at 2.04 Å
O ×4 at 0.9405 0.1253 0.1074; neighbours 1 P at 1.51 Å, 3 Li at 1.89–2.40 Å
O ×4 at 0.9104 0.8227 0.1097; neighbours 1 P at 1.50 Å, 3 Li at 2.01–2.13 Å
O ×4 at 0.9480 0.4368 0.4350; neighbours 2 P at 1.60 Å
O ×4 at 0.8912 0.1565 0.3869; neighbours 1 P at 1.51 Å, 1 Li at 2.02 Å, 1 Fe at 2.09 Å
O ×4 at 0.8743 0.8046 0.3727; neighbours 1 P at 1.53 Å, 1 Li at 2.00 Å, 1 Fe at 2.19 Å
O ×4 at 0.8272 0.3909 0.2677; neighbours 1 P at 1.51 Å, 3 Li at 2.04–2.21 Å
O ×4 at 0.6176 0.4010 0.4281; neighbours 1 P at 1.51 Å, 2 Li at 2.04–2.08 Å
F ×4 at 0.7158 0.6439 0.1591; neighbours 4 Li at 1.84–1.99 Å
Volume 275.6 Å³ per formula unit, formation energy −2.570 eV/atom